Relaxed crystal structures (calculated, machine-learned potential, ±5 kJ/mol per atom)

### Cu2H3ClO3
Space group P2_1/m (No. 11), 18 atoms in the conventional cell
Cell: a = 5.611 Å, b = 6.093 Å, c = 5.657 Å, β = 92.89 °
Cu ×2 at 0.9965 0.7500 0.9893; neighbours 5 O at 1.98–2.37 Å, 1 Cl at 2.70 Å
Cu ×2 at 0.5000 0.0000 0.0000; neighbours 4 O at 1.92–1.99 Å, 2 Cl at 2.78 Å
H ×4 at 0.8009 0.0312 0.6865; neighbours 1 O at 0.97 Å
H ×2 at 0.5737 0.7500 0.3311; neighbours 1 O at 0.97 Å
Cl ×2 at 0.7031 0.2500 0.3695; neighbours 3 Cu at 2.70–2.78 Å
O ×4 at 0.1826 0.5081 0.1434; neighbours 1 H at 0.97 Å, 3 Cu at 1.98 Å
O ×2 at 0.3753 0.2500 0.8299; neighbours 1 H at 0.97 Å, 3 Cu at 1.92–2.37 Å
Volume 96.6 Å³ per formula unit, formation energy -860 kJ/mol

### MnAlSiO5
Space group Pnnm (No. 58), 32 atoms in the conventional cell
Cell: a = 7.974 Å, b = 8.077 Å, c = 5.630 Å
Mn ×4 at 0.0000 0.5000 0.7566; neighbours 6 O at 1.87–2.28 Å, 1 Mn at 2.74 Å
Al ×4 at 0.6243 0.6358 0.5000; neighbours 5 O at 1.80–1.92 Å
Si ×4 at 0.2491 0.7451 0.5000; neighbours 4 O at 1.62–1.64 Å
O ×4 at 0.3952 0.6015 0.5000; neighbours 1 Si at 1.64 Å, 2 Al at 1.85–1.92 Å
O ×4 at 0.5745 0.8615 0.5000; neighbours 1 Al at 1.87 Å, 2 Mn at 1.87 Å
O ×8 at 0.2528 0.8571 0.7382; neighbours 1 Si at 1.62 Å, 1 Al at 1.80 Å, 1 Mn at 2.28 Å
O ×4 at 0.0742 0.6389 0.5000; neighbours 1 Si at 1.64 Å, 2 Mn at 1.92 Å
Volume 90.7 Å³ per formula unit, formation energy -2266 kJ/mol

### Cs2TlAuBr6
Space group Fm-3m (No. 225), 40 atoms in the conventional cell
Cell: a = 10.951 Å
Cs ×8 at 0.2500 0.7500 0.2500; neighbours 12 Br at 3.87 Å
Tl ×4 at 0.5000 0.0000 0.0000; neighbours 6 Br at 2.78 Å
Au ×4 at 0.5000 0.0000 0.5000; neighbours 6 Br at 2.69 Å
Br ×24 at 0.2457 0.5000 0.5000; neighbours 1 Au at 2.69 Å, 1 Tl at 2.78 Å, 4 Cs at 3.87 Å
Volume 328.3 Å³ per formula unit, formation energy -1030 kJ/mol

* * *

Relaxed crystal structures (±0.05 eV per atom)

### Li3Ti2VO6
Space group C2/m (No. 12), 24 atoms in the conventional cell
Cell: a = 12.844 Å, b = 2.899 Å, c = 5.945 Å, β = 104.72 °
Li ×2 at 0.0000 0.0000 0.0000
Li ×4 at 0.3350 0.0000 0.6690
Ti ×4 at 0.3384 0.0000 0.1766
V ×2 at 0.0000 0.0000 0.5000
O ×4 at 0.3338 0.5000 0.4090
O ×4 at 0.1736 0.0000 0.0707
O ×4 at 0.0053 0.5000 0.7522
Volume 107.0 Å³ per formula unit, formation energy −33.11 eV per formula unit

---

### H2Si2O3
Space group P1 (No. 1), 70 atoms in the conventional cell
Cell: a = 8.854 Å, b = 9.397 Å, c = 12.878 Å, α = 81.56 °, β = 77.40 °, γ = 63.93 °
Si: neighbours 0 to 1 H at 1.45–1.48 Å, 2 to 3 O at 1.59–1.94 Å, 0 to 2 Si at 2.34–2.56 Å
H: neighbours 0 to 1 O at 0.96–1.04 Å, 0 to 1 Si at 1.45–1.48 Å
O: neighbours 0 to 1 H at 0.96–1.04 Å, 1 to 2 Si at 1.59–1.94 Å
Volume 93.8 Å³ per formula unit, formation energy −11.57 eV per formula unit